Relaxed crystal structures (calculated, ±0.03 eV per atom)

### Li2CoFeO4
Space group P2/m (No. 10), 8 atoms in the conventional cell
Cell: a = 4.938 Å, b = 2.869 Å, c = 5.029 Å, β = 109.25 °
Li ×1 at 0.0000 0.5000 0.5000; neighbours 6 O at 2.12 Å
Li ×1 at 0.5000 0.0000 0.5000; neighbours 6 O at 2.06 Å
Fe ×1 at 0.0000 0.0000 0.0000; neighbours 6 O at 2.00 Å
Co ×1 at 0.5000 0.5000 0.0000; neighbours 6 O at 1.94 Å
O ×2 at 0.7290 0.0000 0.2227; neighbours 2 Co at 1.94 Å, 1 Fe at 2.01 Å, 3 Li at 2.06–2.14 Å
O ×2 at 0.2524 0.5000 0.2299; neighbours 1 Co at 1.94 Å, 2 Fe at 2.00 Å, 3 Li at 2.07–2.12 Å
Volume 67.2 Å³ per formula unit, formation energy -14.69 eV per formula unit

### Li5Co3Fe2O10
Space group P-1 (No. 2), 20 atoms in the conventional cell
Cell: a = 4.901 Å, b = 5.690 Å, c = 6.562 Å, α = 102.95 °, β = 98.64 °, γ = 106.75 °
Li ×2 at 0.6842 0.4070 0.9033; neighbours 6 O at 1.99–2.22 Å
Li ×2 at 0.8942 0.7897 0.2806; neighbours 6 O at 1.99–2.37 Å
Li ×1 at 0.5000 0.5000 0.5000; neighbours 6 O at 2.02–2.10 Å
Fe ×2 at 0.0929 0.6903 0.7031; neighbours 6 O at 1.92–2.08 Å
Co ×1 at 0.5000 0.0000 0.5000; neighbours 6 O at 1.96–2.18 Å
Co ×2 at 0.6970 0.8998 0.9011; neighbours 6 O at 1.90–1.97 Å
O ×2 at 0.7841 0.8604 0.6246; neighbours 2 Co at 1.91–1.96 Å, 3 Li at 2.02–2.37 Å, 1 Fe at 2.08 Å
O ×2 at 0.5977 0.9572 0.1835; neighbours 3 Co at 1.92–2.18 Å, 2 Li at 2.03–2.05 Å, 1 Fe at 2.03 Å
O ×2 at 0.4023 0.5712 0.8042; neighbours 1 Co at 1.90 Å, 1 Fe at 1.92 Å, 4 Li at 1.99–2.10 Å
O ×2 at 0.0040 0.2303 0.0104; neighbours 2 Co at 1.90–1.94 Å, 1 Fe at 1.99 Å, 3 Li at 2.03–2.20 Å
O ×2 at 0.1940 0.6619 0.4124; neighbours 1 Co at 1.97 Å, 2 Fe at 1.99–2.03 Å, 3 Li at 1.99–2.22 Å
Volume 166.2 Å³ per formula unit, formation energy -35.41 eV per formula unit

### Li8Co7Fe3O20
Space group Pm (No. 6), 38 atoms in the conventional cell
Cell: a = 5.739 Å, b = 2.833 Å, c = 20.419 Å, β = 96.73 °
Li ×1 at 0.7585 0.5000 0.1100; neighbours 6 O at 1.98–2.29 Å
Li ×1 at 0.4439 0.5000 0.2812; neighbours 5 O at 1.92–2.30 Å
Li ×1 at 0.2184 0.0000 0.3985; neighbours 6 O at 2.04–2.20 Å
Li ×1 at 0.0198 0.5000 0.5027; neighbours 6 O at 2.10–2.23 Å
Li ×1 at 0.8132 0.0000 0.6038; neighbours 6 O at 1.99–2.15 Å
Li ×1 at 0.3899 0.0000 0.7984; neighbours 6 O at 1.97–2.20 Å
Li ×1 at 0.1853 0.5000 0.9015; neighbours 6 O at 2.10–2.14 Å
Li ×1 at 0.9780 0.0000 0.0014; neighbours 6 O at 2.05–2.14 Å
Fe ×1 at 0.7144 0.0000 0.3988; neighbours 6 O at 1.98–2.01 Å
Fe ×1 at 0.3329 0.0000 0.6062; neighbours 6 O at 1.96–2.08 Å
Fe ×1 at 0.8707 0.0000 0.7975; neighbours 6 O at 1.96–2.09 Å
Co ×1 at 0.4829 0.0000 0.0004; neighbours 6 O at 1.88–1.92 Å
Co ×1 at 0.2863 0.5000 0.0989; neighbours 6 O at 1.86–1.92 Å
Co ×1 at 0.0963 0.0000 0.1974; neighbours 6 O at 1.88–1.90 Å
Co ×1 at 0.9121 0.5000 0.2967; neighbours 6 O at 1.87–1.95 Å
Co ×1 at 0.5154 0.5000 0.5002; neighbours 6 O at 1.90–1.93 Å
Co ×1 at 0.1010 0.5000 0.7017; neighbours 6 O at 1.88–1.92 Å
Co ×1 at 0.6850 0.5000 0.9029; neighbours 6 O at 1.90–1.93 Å
O ×1 at 0.2588 0.5000 0.0045; neighbours 3 Co at 1.91 Å, 3 Li at 2.10–2.14 Å
O ×1 at 0.5054 0.0000 0.0929; neighbours 3 Co at 1.88–1.91 Å, 2 Li at 2.03 Å
O ×1 at 0.0623 0.0000 0.1036; neighbours 3 Co at 1.90–1.92 Å, 3 Li at 2.09–2.26 Å
O ×1 at 0.8861 0.5000 0.2045; neighbours 3 Co at 1.87 Å, 1 Li at 1.98 Å
O ×1 at 0.3068 0.5000 0.1905; neighbours 3 Co at 1.86–1.88 Å, 1 Li at 1.92 Å
O ×1 at 0.6888 0.0000 0.3011; neighbours 2 Co at 1.92 Å, 1 Fe at 1.98 Å, 2 Li at 2.00 Å
O ×1 at 0.1329 0.0000 0.2906; neighbours 3 Co at 1.89–1.91 Å, 3 Li at 2.20–2.30 Å
O ×1 at 0.9569 0.5000 0.3930; neighbours 1 Co at 1.95 Å, 2 Fe at 2.00 Å, 3 Li at 2.06–2.23 Å
O ×1 at 0.4757 0.5000 0.4048; neighbours 1 Co at 1.93 Å, 2 Fe at 1.98 Å, 2 Li at 2.04 Å
O ×1 at 0.7440 0.0000 0.4981; neighbours 2 Co at 1.93 Å, 1 Fe at 2.01 Å, 3 Li at 2.12–2.15 Å
O ×1 at 0.2901 0.0000 0.5036; neighbours 2 Co at 1.92 Å, 1 Fe at 2.08 Å, 3 Li at 2.10–2.14 Å
O ×1 at 0.5584 0.5000 0.5938; neighbours 1 Co at 1.90 Å, 2 Fe at 1.96 Å, 2 Li at 2.03 Å
O ×1 at 0.0832 0.5000 0.6073; neighbours 1 Co at 1.92 Å, 2 Fe at 2.02 Å, 3 Li at 2.09–2.13 Å
O ×1 at 0.8853 0.0000 0.7017; neighbours 2 Co at 1.88 Å, 1 Fe at 1.97 Å, 1 Li at 1.99 Å
O ×1 at 0.3171 0.0000 0.7018; neighbours 2 Co at 1.88 Å, 1 Fe at 1.96 Å, 1 Li at 1.97 Å
O ×1 at 0.6444 0.5000 0.8092; neighbours 1 Co at 1.90 Å, 2 Fe at 1.96 Å, 2 Li at 2.03 Å
O ×1 at 0.1203 0.5000 0.7963; neighbours 1 Co at 1.92 Å, 2 Fe at 2.02 Å, 3 Li at 2.09–2.14 Å
O ×1 at 0.9121 0.0000 0.9005; neighbours 2 Co at 1.93 Å, 3 Li at 2.05–2.11 Å, 1 Fe at 2.09 Å
O ×1 at 0.4611 0.0000 0.9066; neighbours 3 Co at 1.91 Å, 3 Li at 2.12–2.20 Å
O ×1 at 0.7064 0.5000 0.9970; neighbours 3 Co at 1.91 Å, 3 Li at 2.10–2.29 Å
Volume 329.7 Å³ per formula unit, formation energy -64.18 eV per formula unit

### Li6Co7Fe3O20
Space group P2/m (No. 10), 36 atoms in the conventional cell
Cell: a = 5.764 Å, b = 2.832 Å, c = 20.455 Å, β = 96.53 °
Li ×1 at 0.5000 0.5000 0.0000; neighbours 6 O at 2.14 Å
Li ×2 at 0.1521 0.5000 0.1848; neighbours 6 O at 1.96–2.45 Å
Li ×2 at 0.9245 0.0000 0.3016; neighbours 6 O at 2.02–2.25 Å
Li ×1 at 0.5000 0.0000 0.5000; neighbours 6 O at 2.06–2.08 Å
Fe ×2 at 0.4399 0.0000 0.3033; neighbours 6 O at 1.97–2.05 Å
Fe ×1 at 0.0000 0.0000 0.5000; neighbours 6 O at 1.98–2.03 Å
Co ×2 at 0.1914 0.0000 0.9016; neighbours 6 O at 1.87–1.89 Å
Co ×1 at 0.0000 0.5000 0.0000; neighbours 6 O at 1.88–1.91 Å
Co ×2 at 0.6190 0.5000 0.1965; neighbours 6 O at 1.88–1.92 Å
Co ×2 at 0.2102 0.5000 0.3992; neighbours 6 O at 1.88–1.91 Å
O ×2 at 0.9801 0.5000 0.9078; neighbours 3 Co at 1.88 Å, 1 Li at 1.96 Å
O ×2 at 0.2190 0.0000 0.9934; neighbours 3 Co at 1.87–1.91 Å, 2 Li at 2.14 Å
O ×2 at 0.5984 0.5000 0.1041; neighbours 3 Co at 1.88 Å, 1 Li at 2.14 Å
O ×2 at 0.3997 0.0000 0.2026; neighbours 2 Co at 1.91 Å, 2 Li at 2.01 Å, 1 Fe at 2.05 Å
O ×2 at 0.8402 0.0000 0.1913; neighbours 3 Co at 1.89–1.92 Å, 3 Li at 2.25–2.30 Å
O ×2 at 0.6674 0.5000 0.2902; neighbours 1 Co at 1.91 Å, 2 Fe at 1.97 Å, 2 Li at 2.04 Å
O ×2 at 0.1921 0.5000 0.3055; neighbours 1 Co at 1.91 Å, 2 Fe at 2.02 Å, 3 Li at 2.09–2.45 Å
O ×2 at 0.4258 0.0000 0.3993; neighbours 2 Co at 1.88 Å, 1 Fe at 1.98 Å, 1 Li at 2.06 Å
O ×2 at 0.9969 0.0000 0.4006; neighbours 2 Co at 1.88 Å, 1 Li at 2.02 Å, 1 Fe at 2.03 Å
O ×2 at 0.2343 0.5000 0.4916; neighbours 1 Co at 1.88 Å, 2 Fe at 1.98 Å, 2 Li at 2.08 Å
Volume 331.7 Å³ per formula unit, formation energy -55.73 eV per formula unit

### Li10Co9FeO20
Space group P-1 (No. 2), 40 atoms in the conventional cell
Cell: a = 4.867 Å, b = 7.438 Å, c = 9.476 Å, α = 96.45 °, β = 94.90 °, γ = 109.10 °
Li ×2 at 0.4060 0.5505 0.7524; neighbours 6 O at 2.00–2.11 Å
Li ×2 at 0.2018 0.6519 0.2471; neighbours 6 O at 2.07–2.11 Å
Li ×2 at 0.0005 0.7530 0.7528; neighbours 6 O at 2.07–2.10 Å
Li ×2 at 0.8002 0.8488 0.2494; neighbours 6 O at 2.00–2.10 Å
Li ×2 at 0.5986 0.9491 0.7505; neighbours 6 O at 2.00–2.10 Å
Fe ×1 at 0.0000 0.5000 0.5000; neighbours 6 O at 1.99 Å
Co ×2 at 0.1997 0.3999 0.9998; neighbours 6 O at 1.91 Å
Co ×2 at 0.4001 0.8001 0.9996; neighbours 6 O at 1.91 Å
Co ×1 at 0.0000 0.0000 0.0000; neighbours 6 O at 1.91 Å
Co ×2 at 0.6008 0.7015 0.5000; neighbours 6 O at 1.91–1.93 Å
Co ×2 at 0.2009 0.9017 0.5000; neighbours 6 O at 1.91 Å
O ×2 at 0.8959 0.4219 0.1092; neighbours 3 Co at 1.92 Å, 3 Li at 2.09 Å
O ×2 at 0.3149 0.4770 0.3852; neighbours 2 Co at 1.93 Å, 1 Fe at 1.99 Å, 3 Li at 2.00–2.11 Å
O ×2 at 0.5049 0.3780 0.8917; neighbours 3 Co at 1.91 Å, 3 Li at 2.07–2.09 Å
O ×2 at 0.3073 0.7316 0.6148; neighbours 2 Co at 1.92 Å, 1 Fe at 2.00 Å, 3 Li at 2.00–2.11 Å
O ×2 at 0.9013 0.6856 0.3852; neighbours 2 Co at 1.92 Å, 1 Fe at 2.00 Å, 3 Li at 2.00–2.11 Å
O ×2 at 0.5038 0.8779 0.3913; neighbours 3 Co at 1.91 Å, 3 Li at 2.09 Å
O ×2 at 0.7052 0.7784 0.8913; neighbours 3 Co at 1.91 Å, 3 Li at 2.07–2.09 Å
O ×2 at 0.8959 0.9214 0.6088; neighbours 3 Co at 1.91 Å, 3 Li at 2.09 Å
O ×2 at 0.0965 0.8221 0.1088; neighbours 3 Co at 1.91 Å, 3 Li at 2.07–2.09 Å
O ×2 at 0.6957 0.0212 0.1090; neighbours 3 Co at 1.91 Å, 3 Li at 2.07–2.09 Å
Volume 319.4 Å³ per formula unit, formation energy -71.24 eV per formula unit

### Li4Co3FeO8
Space group R-3m (No. 166), 48 atoms in the conventional cell
Cell: a = 5.655 Å, c = 14.113 Å
Li ×9 at 0.6667 0.8333 0.8333; neighbours 6 O at 2.10 Å
Li ×3 at 0.6667 0.3333 0.8333; neighbours 6 O at 2.04 Å
Fe ×3 at 0.3333 0.6667 0.6667; neighbours 6 O at 1.99 Å
Co ×9 at 0.8333 0.1667 0.6667; neighbours 6 O at 1.92 Å
O ×18 at 0.8279 0.6558 0.9246; neighbours 2 Co at 1.93 Å, 1 Fe at 1.99 Å, 3 Li at 2.04–2.10 Å
O ×6 at 0.0000 0.0000 0.7384; neighbours 3 Co at 1.92 Å, 3 Li at 2.11 Å
Volume 130.3 Å³ per formula unit, formation energy -28.71 eV per formula unit